## Crystal structures (computed, ±1.2 kcal/mol per atom)

ErNi4Al
Space group Cmmm (No. 65), 12 atoms in the conventional cell
Cell: a = 4.958 Å, b = 8.357 Å, c = 4.006 Å
Er ×2 at 0.0000 0.0000 0.0000; neighbours 14 Ni at 2.77–3.15 Å, 4 Al at 3.19 Å, 2 Er at 4.01 Å
Al ×2 at 0.5000 0.0000 0.5000; neighbours 8 Ni at 2.43–2.45 Å, 4 Er at 3.19 Å
Ni ×4 at 0.0000 0.3314 0.0000; neighbours 2 Al at 2.45 Å, 7 Ni at 2.45–2.83 Å, 3 Er at 2.77–2.85 Å
Ni ×4 at 0.7500 0.2500 0.5000; neighbours 2 Al at 2.43 Å, 6 Ni at 2.45–2.48 Å, 4 Er at 3.15 Å
Volume 83.0 Å³ per formula unit, formation energy −71 kcal/mol

MgCrO2
Space group P2_1/m (No. 11), 16 atoms in the conventional cell
Cell: a = 7.457 Å, b = 2.899 Å, c = 7.677 Å, β = 98.66 °
Mg ×2 at 0.9605 0.2500 0.3297; neighbours 6 O at 2.06–2.14 Å
Mg ×2 at 0.3156 0.7500 0.4364; neighbours 6 O at 2.06–2.18 Å
Cr ×2 at 0.8075 0.7500 0.9388; neighbours 4 O at 2.02–2.05 Å
Cr ×2 at 0.5965 0.7500 0.2121; neighbours 5 O at 2.02–2.34 Å
O ×2 at 0.2538 0.7500 0.8901; neighbours 4 Cr at 2.05 Å, 1 Mg at 2.14 Å
O ×2 at 0.5271 0.7500 0.6660; neighbours 2 Cr at 2.02 Å, 3 Mg at 2.09–2.18 Å
O ×2 at 0.8893 0.2500 0.7848; neighbours 2 Cr at 2.02 Å, 3 Mg at 2.10 Å
O ×2 at 0.8289 0.7500 0.4536; neighbours 5 Mg at 2.06–2.11 Å, 1 Cr at 2.34 Å
Volume 41.0 Å³ per formula unit, formation energy −223 kcal/mol

SrPdIn4
Space group Cmcm (No. 63), 24 atoms in the conventional cell
Cell: a = 4.517 Å, b = 16.960 Å, c = 7.413 Å
Sr ×4 at 0.0000 0.8761 0.7500; neighbours 13 In at 3.28–3.82 Å, 4 Pd at 3.41–4.09 Å, 2 Sr at 4.52 Å
In ×8 at 0.0000 0.6842 0.9490; neighbours 3 Pd at 2.71–2.79 Å, 6 In at 2.95–3.33 Å, 3 Sr at 3.34–3.57 Å
In ×4 at 0.0000 0.5000 0.0000; neighbours 6 In at 3.15 Å, 4 Sr at 3.60 Å
In ×4 at 0.0000 0.9307 0.2500; neighbours 1 Pd at 2.65 Å, 8 In at 3.15–3.33 Å, 3 Sr at 3.28–3.82 Å
Pd ×4 at 0.5000 0.7255 0.7500; neighbours 7 In at 2.65–2.79 Å, 4 Sr at 3.41–4.09 Å
Volume 142.0 Å³ per formula unit, formation energy −76 kcal/mol


## Crystal structure (±0.7 kcal/mol per atom)

### K2LiS2O4F2
Space group P1 (No. 1), 11 atoms in the conventional cell
Cell: a = 3.746 Å, b = 6.134 Å, c = 8.387 Å, α = 107.12 °, β = 100.44 °, γ = 90.28 °
K ×1 at 0.1081 0.6972 0.3105; neighbours 2 F at 2.62–2.76 Å, 5 O at 2.66–2.91 Å
K ×1 at 0.8819 0.4086 0.6455; neighbours 3 F at 2.62–2.72 Å, 5 O at 2.68–3.43 Å
Li ×1 at 0.4966 0.4443 0.9733; neighbours 2 F at 1.95 Å, 2 O at 2.00 Å
S ×1 at 0.5366 0.9526 0.7947; neighbours 2 O at 1.51 Å
S ×1 at 0.3771 0.1516 0.2038; neighbours 2 O at 1.46 Å, 1 F at 1.74 Å
O ×1 at 0.3849 0.7489 0.6440; neighbours 1 S at 1.51 Å, 3 K at 2.72–2.81 Å
O ×1 at 0.6104 0.9911 0.2648; neighbours 1 S at 1.46 Å, 3 K at 2.66–3.43 Å
O ×1 at 0.5863 0.3411 0.1819; neighbours 1 S at 1.47 Å, 1 Li at 2.00 Å, 2 K at 2.75–2.91 Å
O ×1 at 0.4167 0.1736 0.7616; neighbours 1 S at 1.52 Å, 1 Li at 2.02 Å, 2 K at 2.68–2.73 Å
F ×1 at 0.2725 0.3045 0.3987; neighbours 1 S at 1.74 Å, 3 K at 2.68–2.76 Å
F ×1 at 0.9999 0.5364 0.9786; neighbours 2 Li at 1.95 Å, 2 K at 2.62 Å
Volume 180.8 Å³ per formula unit, formation energy -496 kcal/mol